## Relaxed crystal structures (calculated, ±0.03 eV per atom)

Ag13Pb6O18
Space group P1 (No. 1), 74 atoms in the conventional cell
Cell: a = 5.834 Å, b = 10.091 Å, c = 19.078 Å, α = 90.13 °, β = 90.24 °, γ = 90.50 °
Ag: neighbours 2 to 3 O at 2.09–2.30 Å
Pb: neighbours 6 O at 2.13–2.22 Å
O: neighbours 1 to 2 Ag at 2.09–2.30 Å, 2 Pb at 2.13–2.22 Å
Volume 561.6 Å³ per formula unit, formation energy -20.20 eV per formula unit

---

Ag9Pb4O12
Space group P2_1/c (No. 14), 50 atoms in the conventional cell
Cell: a = 8.621 Å, b = 10.158 Å, c = 11.611 Å, β = 132.20 °
Ag ×4 at 0.4936 0.7437 0.1154; neighbours 2 O at 2.11 Å
Ag ×2 at 0.5000 0.0000 0.0000; neighbours 2 O at 2.11 Å
Ag ×4 at 0.2717 0.7437 0.7620; neighbours 3 O at 2.24–2.30 Å
Ag ×4 at 0.5010 0.0091 0.7426; neighbours 2 O at 2.10 Å
Ag ×4 at 0.2679 0.2537 0.5119; neighbours 3 O at 2.27 Å
Pb ×4 at 0.9978 0.0829 0.6259; neighbours 6 O at 2.14–2.21 Å
Pb ×4 at 0.9934 0.5821 0.3690; neighbours 6 O at 2.14–2.21 Å
O ×4 at 0.1921 0.2494 0.7821; neighbours 2 Ag at 2.11–2.28 Å, 2 Pb at 2.19–2.21 Å
O ×4 at 0.8079 0.5553 0.4329; neighbours 2 Ag at 2.11–2.27 Å, 2 Pb at 2.19–2.21 Å
O ×4 at 0.8146 0.9375 0.4372; neighbours 2 Ag at 2.10–2.28 Å, 2 Pb at 2.19 Å
O ×4 at 0.1843 0.7487 0.5261; neighbours 2 Ag at 2.12–2.30 Å, 2 Pb at 2.19–2.21 Å
O ×4 at 0.8086 0.0627 0.1864; neighbours 2 Ag at 2.11–2.29 Å, 2 Pb at 2.20 Å
O ×4 at 0.8102 0.4413 0.1839; neighbours 2 Pb at 2.14 Å, 1 Ag at 2.24 Å
Volume 376.7 Å³ per formula unit, formation energy -13.66 eV per formula unit


## Relaxed crystal structure (±0.7 kcal/mol per atom)

RbAgO2
Space group Cmcm (No. 63), 16 atoms in the conventional cell
Cell: a = 4.440 Å, b = 12.443 Å, c = 5.906 Å
Rb ×4 at 0.0000 0.2952 0.7500; neighbours 6 O at 2.78–2.91 Å
Ag ×4 at 0.0000 0.0028 0.7500; neighbours 4 O at 1.99 Å
O ×8 at 0.0000 0.1077 0.4944; neighbours 2 Ag at 1.99 Å, 3 Rb at 2.78–2.91 Å
Volume 81.6 Å³ per formula unit, formation energy -66 kcal/mol